Relaxed crystal structures (computed, from a machine-learned potential, ±0.05 eV/atom)

### YPd2Ga
Space group Imm2 (No. 44), 8 atoms in the conventional cell
Cell: a = 4.012 Å, b = 4.049 Å, c = 8.579 Å
Y ×2 at 0.0000 0.5000 0.4999; neighbours 8 Pd at 2.85–2.95 Å, 4 Ga at 2.94 Å, 4 Y at 4.01–4.05 Å
Ga ×2 at 0.5000 0.5000 0.2489; neighbours 8 Pd at 2.85–2.96 Å, 4 Y at 2.94 Å
Pd ×2 at 0.0000 0.0000 0.2505; neighbours 4 Ga at 2.85 Å, 4 Pd at 2.94 Å, 4 Y at 2.94 Å
Pd ×2 at 0.5000 0.0000 0.5010; neighbours 4 Y at 2.85 Å, 4 Ga at 2.92–2.96 Å, 4 Pd at 2.94 Å
Volume 69.7 Å³ per formula unit, formation energy -0.796 eV/atom

### Cu4SnP10
Space group R3m (No. 160), 45 atoms in the conventional cell
Cell: a = 7.219 Å, c = 17.732 Å
Cu ×3 at 0.0000 0.0000 0.9995; neighbours 4 P at 2.25 Å
Cu ×9 at 0.3524 0.1762 0.7951; neighbours 3 P at 2.27 Å, 1 Sn at 2.83 Å
Sn ×3 at 0.6667 0.3333 0.9097; neighbours 3 P at 2.69 Å, 3 Cu at 2.83 Å
P ×9 at 0.1695 0.8305 0.8333; neighbours 2 P at 2.17 Å, 2 Cu at 2.27 Å
P ×3 at 0.3333 0.6667 0.7934; neighbours 3 P at 2.17 Å, 1 Cu at 2.26 Å
P ×9 at 0.1688 0.8312 0.9555; neighbours 3 P at 2.17–2.19 Å, 1 Cu at 2.25 Å
P ×9 at 0.3447 0.1723 0.6671; neighbours 2 P at 2.19 Å, 1 Cu at 2.27 Å, 1 Sn at 2.69 Å
Volume 266.7 Å³ per formula unit, formation energy -0.161 eV/atom

### CuGd2Se4O12
Space group P2_1/c (No. 14), 38 atoms in the conventional cell
Cell: a = 10.391 Å, b = 6.872 Å, c = 8.158 Å, β = 110.70 °
Gd ×4 at 0.4204 0.3329 0.7672; neighbours 10 O at 2.37–2.73 Å
Cu ×2 at 0.0000 0.5000 0.5000; neighbours 4 O at 1.91–1.95 Å
Se ×4 at 0.6907 0.1790 0.1349; neighbours 3 O at 1.67–1.72 Å
Se ×4 at 0.1387 0.3343 0.8792; neighbours 3 O at 1.68–1.72 Å
O ×4 at 0.4356 0.6475 0.9070; neighbours 1 Se at 1.72 Å, 3 Gd at 2.42–2.72 Å
O ×4 at 0.3496 0.8849 0.0752; neighbours 1 Se at 1.67 Å, 2 Gd at 2.44–2.73 Å
O ×4 at 0.6155 0.4879 0.7263; neighbours 1 Se at 1.70 Å, 2 Gd at 2.40 Å
O ×4 at 0.3052 0.2267 0.4749; neighbours 1 Se at 1.68 Å, 2 Gd at 2.37–2.43 Å
O ×4 at 0.1576 0.1132 0.1833; neighbours 1 Se at 1.72 Å, 1 Cu at 1.95 Å, 1 Gd at 2.60 Å
O ×4 at 0.0562 0.1185 0.8243; neighbours 1 Se at 1.69 Å, 1 Cu at 1.91 Å
Volume 272.5 Å³ per formula unit, formation energy -1.807 eV/atom

### LiV2O5
Space group Pmn2_1 (No. 31), 16 atoms in the conventional cell
Cell: a = 3.538 Å, b = 4.655 Å, c = 11.340 Å
Li ×2 at 0.0000 0.2078 0.7043; neighbours 5 O at 1.99–2.25 Å
V ×2 at 0.5000 0.6405 0.5976; neighbours 5 O at 1.62–1.97 Å
V ×2 at 0.5000 0.5826 0.8993; neighbours 5 O at 1.59–2.02 Å
O ×2 at 0.0000 0.0164 0.1239; neighbours 1 V at 1.62 Å, 2 Li at 2.25 Å
O ×2 at 0.5000 0.9248 0.8923; neighbours 1 V at 1.59 Å
O ×2 at 0.0000 0.4567 0.9281; neighbours 3 V at 1.89–1.97 Å
O ×2 at 0.5000 0.5045 0.0742; neighbours 3 V at 1.91–2.02 Å, 1 Li at 1.99 Å
O ×2 at 0.5000 0.4721 0.7517; neighbours 2 V at 1.75–1.92 Å, 2 Li at 2.22 Å
Volume 93.4 Å³ per formula unit, formation energy -2.442 eV/atom

### NaHO
Space group Pmmn (No. 59), 6 atoms in the conventional cell, origin choice 2
Cell: a = 4.232 Å, b = 4.567 Å, c = 3.225 Å
Na ×2 at 0.7500 0.2500 0.9229; neighbours 4 O at 2.34 Å
H ×2 at 0.7500 0.7500 0.4709; neighbours 1 O at 0.96 Å
O ×2 at 0.7500 0.7500 0.7687; neighbours 1 H at 0.96 Å, 4 Na at 2.34 Å
Volume 31.2 Å³ per formula unit, formation energy -1.496 eV/atom

### K3Zr2NF12
Space group P-1 (No. 2), 36 atoms in the conventional cell
Cell: a = 7.317 Å, b = 8.166 Å, c = 11.161 Å, α = 97.09 °, β = 100.99 °, γ = 114.71 °
K ×2 at 0.6506 0.5906 0.3751; neighbours 8 F at 2.57–2.99 Å
K ×2 at 0.9588 0.4168 0.1946; neighbours 8 F at 2.62–3.27 Å
K ×2 at 0.9109 0.9512 0.6825; neighbours 8 F at 2.60–3.00 Å
Zr ×2 at 0.7326 0.1834 0.4766; neighbours 7 F at 2.00–2.21 Å
Zr ×2 at 0.6753 0.7066 0.9742; neighbours 6 F at 1.95–2.18 Å
N ×2 at 0.6703 0.2147 0.8332; neighbours 1 F at 1.32 Å
F ×2 at 0.6429 0.3608 0.5572; neighbours 1 Zr at 2.01 Å, 3 K at 2.57–3.27 Å
F ×2 at 0.7717 0.9547 0.4263; neighbours 1 Zr at 2.03 Å, 3 K at 2.67–2.85 Å
F ×2 at 0.3434 0.7279 0.6754; neighbours 1 Zr at 2.00 Å, 2 K at 2.61–2.80 Å
F ×2 at 0.0411 0.7230 0.3563; neighbours 1 Zr at 2.05 Å, 3 K at 2.64–2.66 Å
F ×2 at 0.7242 0.0873 0.8643; neighbours 1 N at 1.32 Å, 1 K at 3.00 Å
F ×2 at 0.4334 0.7540 0.9372; neighbours 1 Zr at 1.95 Å, 1 K at 2.62 Å
F ×2 at 0.8788 0.6083 0.0179; neighbours 1 Zr at 1.98 Å, 2 K at 2.79–2.87 Å
F ×2 at 0.5899 0.0077 0.6014; neighbours 2 Zr at 2.14–2.21 Å, 1 K at 2.60 Å
F ×2 at 0.4437 0.4227 0.8856; neighbours 2 Zr at 2.12–2.18 Å, 1 K at 2.84 Å
F ×2 at 0.9951 0.7004 0.5745; neighbours 1 Zr at 2.04 Å, 3 K at 2.60–2.87 Å
F ×2 at 0.7336 0.7085 0.8093; neighbours 1 Zr at 1.97 Å, 3 K at 2.62–2.99 Å
F ×2 at 0.8575 0.9477 0.0867; neighbours 1 Zr at 1.95 Å, 1 K at 2.61 Å
Volume 289.5 Å³ per formula unit, formation energy -3.123 eV/atom

### CNSO3
Space group C2/c (No. 15), 48 atoms in the conventional cell
Cell: a = 6.732 Å, b = 7.838 Å, c = 11.561 Å, β = 96.41 °
C ×8 at 0.0703 0.0586 0.4752; neighbours 1 N at 1.27 Å, 1 O at 1.31 Å, 1 C at 1.48 Å
S ×8 at 0.7394 0.0712 0.3648; neighbours 3 O at 1.41–1.73 Å, 1 N at 1.65 Å
N ×8 at 0.2494 0.0631 0.5243; neighbours 1 C at 1.27 Å, 1 S at 1.65 Å
O ×8 at 0.5166 0.3581 0.6146; neighbours 1 C at 1.31 Å, 1 S at 1.73 Å
O ×8 at 0.6190 0.2131 0.3842; neighbours 1 S at 1.41 Å
O ×8 at 0.2788 0.0169 0.7420; neighbours 1 S at 1.41 Å
Volume 75.8 Å³ per formula unit, formation energy -0.644 eV/atom

### Na2CuBiF6
Space group Fm-3m (No. 225), 40 atoms in the conventional cell
Cell: a = 8.742 Å
Na ×8 at 0.2500 0.2500 0.2500
Cu ×4 at 0.0000 0.0000 0.0000; neighbours 6 F at 2.15 Å
Bi ×4 at 0.5000 0.5000 0.5000; neighbours 6 F at 2.22 Å
F ×24 at 0.7545 0.0000 0.0000; neighbours 1 Cu at 2.15 Å, 1 Bi at 2.22 Å
Volume 167.0 Å³ per formula unit, formation energy -2.123 eV/atom
Same arrangement of atoms: Na2AgAsCl6, Na2HgPdF6, Na2HgAlBr6

---

XPdZn in P-62m (No. 189): X = Pr, Nd, Sm, Gd, Tb, Dy, Ho, Er, Tm and Lu (±5 kJ/mol per atom)

compound  a (Å)  c (Å)  volume per formula unit (Å³)  formation energy from the elements (kJ/mol)
PrPdZn    7.326  3.997  61.9                          -210
NdPdZn    7.304  3.973  61.2                          -211
SmPdZn    7.247  3.955  60.0                          -214
GdPdZn    7.243  3.900  59.1                          -216
TbPdZn    7.219  3.872  58.3                          -220
DyPdZn    7.205  3.846  57.6                          -223
HoPdZn    7.194  3.824  57.1                          -225
ErPdZn    7.175  3.813  56.7                          -227
TmPdZn    7.172  3.794  56.3                          -225
LuPdZn    7.154  3.751  55.4                          -221

---

Crystal structures of Pd2Zn (±0.5 kcal/mol)

A) Pnma, 42.2 Å³ per formula unit, energy above the lowest 0.0 kcal/mol; a = 5.304 Å, b = 4.135 Å, c = 7.704 Å
   Zn (0.316, 0.250, 0.901): 10 Pd at 2.56–2.87 Å
   Pd (0.827, 0.250, 0.930): 5 Zn at 2.56–2.72 Å, 8 Pd at 2.74–3.00 Å
   Pd (0.959, 0.250, 0.275): 5 Zn at 2.58–2.87 Å, 8 Pd at 2.68–3.00 Å
B) P4/mmm, 42.1 Å³ per formula unit, energy above the lowest 2.7 kcal/mol; a = 2.896 Å, c = 10.036 Å
   Zn (0.000, 0.000, 0.336): 8 Pd at 2.56–2.62 Å, 4 Zn at 2.90 Å
   Pd (0.500, 0.500, 0.816): 4 Zn at 2.56 Å, 9 Pd at 2.75–3.18 Å
   Pd (0.500, 0.500, 0.500): 8 Zn at 2.62 Å, 6 Pd at 2.90–3.18 Å
   Pd (0.000, 0.000, 0.000): 12 Pd at 2.75–2.90 Å

---

Relaxed crystal structure (±0.05 eV/atom)

PdZn
Space group P4/mmm (No. 123), 2 atoms in the conventional cell
Cell: a = 2.894 Å, c = 3.297 Å
Zn ×1 at 0.0000 0.0000 0.5000; neighbours 8 Pd at 2.63 Å, 4 Zn at 2.89 Å
Pd ×1 at 0.5000 0.5000 0.0000; neighbours 8 Zn at 2.63 Å, 6 Pd at 2.89–3.30 Å
Volume 27.6 Å³ per formula unit, formation energy -0.660 eV/atom

---

Crystal structures of ZrPdSi (±1.9 kJ/mol)

A) F-43m, 55.0 Å³ per formula unit, energy above the lowest 79.5 kJ/mol; a = 6.037 Å
   Zr (0.750, 0.750, 0.750): 4 Pd at 2.61 Å, 6 Si at 3.02 Å, 12 Zr at 4.27 Å
   Si (0.750, 0.250, 0.750): 4 Pd at 2.61 Å, 6 Zr at 3.02 Å
   Pd (0.500, 0.500, 0.000): 4 Zr at 2.61 Å, 4 Si at 2.61 Å
B) Pnma, 48.3 Å³ per formula unit, energy above the lowest 0.0 kJ/mol; a = 6.593 Å, b = 3.872 Å, c = 7.573 Å
   Zr (0.026, 0.250, 0.820): 5 Si at 2.74–2.82 Å, 6 Pd at 2.97–3.12 Å, 6 Zr at 3.36–3.87 Å
   Si (0.261, 0.250, 0.123): 4 Pd at 2.47–2.56 Å, 5 Zr at 2.74–2.82 Å
   Pd (0.143, 0.250, 0.439): 4 Si at 2.47–2.56 Å, 2 Pd at 2.86 Å, 6 Zr at 2.97–3.12 Å

---

Crystal structures of ZrPd (±7 meV/atom)

1) Cmcm, 37.1 Å³ per formula unit, relative energy 0 meV/atom; a = 3.308 Å, b = 10.326 Å, c = 4.348 Å
   Zr (0.000, 0.642, 0.750): 7 Pd at 2.79–2.89 Å, 10 Zr at 3.31–4.35 Å
   Pd (0.000, 0.912, 0.750): 7 Zr at 2.79–2.89 Å, 4 Pd at 2.83–3.31 Å
2) Pm-3m, 36.4 Å³ per formula unit, relative energy 77 meV/atom; a = 3.313 Å
   Zr (0.000, 0.000, 0.000): 8 Pd at 2.87 Å, 6 Zr at 3.31 Å
   Pd (0.500, 0.500, 0.500): 8 Zr at 2.87 Å, 6 Pd at 3.31 Å

---

Crystal structures of ZrPd2In (±0.6 kcal/mol)

a) P4/mmm, 71.0 Å³ per formula unit, energy above the lowest 11.5 kcal/mol; a = 3.368 Å, c = 6.257 Å
   Zr (0.500, 0.500, 0.500): 8 Pd at 2.81 Å, 2 In at 3.13 Å, 4 Zr at 3.37 Å
   In (0.500, 0.500, 0.000): 8 Pd at 2.89 Å, 2 Zr at 3.13 Å, 4 In at 3.37 Å
   Pd (0.000, 0.000, 0.262): 4 Zr at 2.81 Å, 4 In at 2.89 Å, 6 Pd at 2.98–3.37 Å

b) Fm-3m, 69.0 Å³ per formula unit, energy above the lowest 0.0 kcal/mol; a = 6.511 Å
   Zr (0.500, 0.500, 0.500): 8 Pd at 2.82 Å, 6 In at 3.26 Å
   In (0.000, 0.000, 0.000): 8 Pd at 2.82 Å, 6 Zr at 3.26 Å
   Pd (0.750, 0.750, 0.750): 4 Zr at 2.82 Å, 4 In at 2.82 Å, 6 Pd at 3.26 Å

---

Crystal structures of Pm (±0.6 kJ/mol)

a) P6_3/mmc, 32.2 Å³ per formula unit, relative energy 0.0 kJ/mol; a = 3.578 Å, c = 11.601 Å
   Pm (0.000, 0.000, 0.000): 12 Pm at 3.56–3.58 Å
   Pm (0.333, 0.667, 0.250): 12 Pm at 3.56–3.58 Å

b) R-3m, 32.3 Å³ per formula unit, relative energy 0.4 kJ/mol; a = 3.587 Å, c = 26.087 Å
   Pm (0.667, 0.333, 0.333): 12 Pm at 3.57–3.59 Å
   Pm (0.667, 0.333, 0.111): 12 Pm at 3.55–3.59 Å

c) Fm-3m, 32.2 Å³ per formula unit, relative energy 1.2 kJ/mol; a = 5.050 Å
   Pm (0.000, 0.000, 0.000): 12 Pm at 3.57 Å

---

Relaxed crystal structure (±0.05 eV/atom)

PmAg2Zn
Space group Fm-3m (No. 225), 16 atoms in the conventional cell
Cell: a = 6.878 Å
Pm ×4 at 0.0000 0.0000 0.5000; neighbours 8 Ag at 2.98 Å, 6 Zn at 3.44 Å, 12 Pm at 4.86 Å
Zn ×4 at 0.0000 0.0000 0.0000; neighbours 8 Ag at 2.98 Å, 6 Pm at 3.44 Å
Ag ×8 at 0.2500 0.2500 0.7500; neighbours 4 Pm at 2.98 Å, 4 Zn at 2.98 Å, 6 Ag at 3.44 Å
Volume 81.3 Å³ per formula unit, formation energy -0.193 eV/atom

---

Crystal structures of Pm3Ag (±3 kJ/mol)

a) P6_3/m, 113.3 Å³ per formula unit, relative energy 0.0 kJ/mol; a = 6.976 Å, c = 5.376 Å
   Pm (0.348, 0.248, 0.750): 4 Ag at 2.97–4.01 Å, 10 Pm at 3.45–4.08 Å
   Ag (0.667, 0.333, 0.250): 12 Pm at 2.97–4.01 Å

b) I4/mmm, 109.5 Å³ per formula unit, relative energy 32.4 kJ/mol; a = 4.649 Å, c = 10.136 Å
   Pm (0.500, 0.000, 0.750): 12 Pm at 3.29–4.65 Å, 4 Ag at 3.44 Å
   Pm (0.500, 0.500, 0.000): 4 Ag at 3.29 Å, 12 Pm at 3.44–4.65 Å
   Ag (0.500, 0.500, 0.500): 12 Pm at 3.29–3.44 Å